## Crystal structures (computed, ±1.2 kcal/mol per atom)

Al2H4Si2O9
Space group Cc (No. 9), 68 atoms in the conventional cell
Cell: a = 8.847 Å, b = 5.126 Å, c = 14.517 Å, β = 99.70 °
Al ×4 at 0.3346 0.0815 0.5003; neighbours 6 O at 1.86–1.97 Å
Al ×4 at 0.6707 0.0873 0.5004; neighbours 6 O at 1.86–1.98 Å
Si ×4 at 0.5674 0.2311 0.6902; neighbours 4 O at 1.60–1.63 Å
Si ×4 at 0.7386 0.7447 0.6912; neighbours 4 O at 1.60–1.62 Å
H ×4 at 0.4300 0.6812 0.5801; neighbours 1 O at 0.96 Å
H ×4 at 0.0729 0.0158 0.9135; neighbours 1 O at 0.96 Å
H ×4 at 0.7807 0.0915 0.8683; neighbours 1 O at 0.96 Å
H ×4 at 0.4637 0.0715 0.8694; neighbours 1 O at 0.96 Å
O ×4 at 0.1328 0.0156 0.7206; neighbours 2 Si at 1.60 Å
O ×4 at 0.6892 0.0137 0.7372; neighbours 2 Si at 1.62 Å
O ×4 at 0.4155 0.1916 0.7380; neighbours 2 Si at 1.62 Å
O ×4 at 0.5268 0.1967 0.5789; neighbours 1 Si at 1.60 Å, 2 Al at 1.93–1.97 Å
O ×4 at 0.7202 0.7751 0.5796; neighbours 1 Si at 1.61 Å, 2 Al at 1.93–1.98 Å
O ×4 at 0.3343 0.7736 0.5741; neighbours 1 H at 0.96 Å, 2 Al at 1.91 Å
O ×4 at 0.1693 0.8988 0.4337; neighbours 1 H at 0.96 Å, 2 Al at 1.86 Å
O ×4 at 0.7973 0.8962 0.4354; neighbours 1 H at 0.96 Å, 2 Al at 1.86 Å
O ×4 at 0.4850 0.9617 0.4355; neighbours 1 H at 0.96 Å, 2 Al at 1.86 Å
Volume 162.2 Å³ per formula unit, formation energy -1005 kcal/mol

Al2H3Si3O12
Space group P2_1 (No. 4), 80 atoms in the conventional cell
Cell: a = 12.483 Å, b = 6.606 Å, c = 12.768 Å, β = 93.27 °
Al ×2 at 0.8879 0.1107 0.1798; neighbours 4 O at 1.73–1.82 Å
Al ×2 at 0.6233 0.1155 0.3169; neighbours 4 O at 1.71–1.78 Å
Al ×2 at 0.8085 0.8681 0.6314; neighbours 4 O at 1.70–1.92 Å
Al ×2 at 0.6880 0.8695 0.8728; neighbours 4 O at 1.70–1.92 Å
Si ×2 at 0.7649 0.4981 0.2459; neighbours 4 O at 1.56–1.67 Å
Si ×2 at 0.7337 0.2505 0.7435; neighbours 4 O at 1.60–1.66 Å
Si ×2 at 0.1237 0.1245 0.1753; neighbours 4 O at 1.60–1.63 Å
Si ×2 at 0.3878 0.1230 0.3256; neighbours 4 O at 1.59–1.65 Å
Si ×2 at 0.8204 0.8704 0.3732; neighbours 4 O at 1.57–1.75 Å
Si ×2 at 0.6773 0.8746 0.1300; neighbours 4 O at 1.57–1.76 Å
H ×2 at 0.0089 0.0927 0.9792; neighbours 1 O at 0.98 Å
H ×2 at 0.0836 0.9771 0.8514; neighbours 1 O at 1.05 Å
H ×2 at 0.9938 0.2397 0.8843; neighbours 1 O at 0.97 Å
H ×2 at 0.4083 0.2732 0.5761; neighbours 1 O at 0.99 Å
H ×2 at 0.4950 0.1769 0.4963; neighbours 1 O at 1.05 Å
H ×2 at 0.5349 0.2618 0.6187; neighbours 1 O at 1.01 Å
O ×2 at 0.6929 0.3326 0.2943; neighbours 1 Si at 1.56 Å, 1 Al at 1.71 Å
O ×2 at 0.8619 0.3819 0.1840; neighbours 1 H at 1.05 Å, 1 Si at 1.67 Å, 1 Al at 1.82 Å
O ×2 at 0.7804 0.1158 0.6522; neighbours 1 Si at 1.60 Å, 1 Al at 1.70 Å
O ×2 at 0.6930 0.1174 0.8378; neighbours 1 Si at 1.60 Å, 1 Al at 1.70 Å
O ×2 at 0.0064 0.0699 0.1196; neighbours 1 Si at 1.63 Å, 1 Al at 1.73 Å
O ×2 at 0.5070 0.1415 0.3861; neighbours 1 Si at 1.64 Å, 1 Al at 1.75 Å
O ×2 at 0.8785 0.8626 0.5013; neighbours 1 O at 1.35 Å, 1 Si at 1.75 Å, 1 Al at 1.92 Å
O ×2 at 0.6178 0.8578 0.0023; neighbours 1 O at 1.34 Å, 1 Si at 1.76 Å, 1 Al at 1.92 Å
O ×2 at 0.8874 0.0191 0.3070; neighbours 1 Si at 1.57 Å, 1 Al at 1.73 Å
O ×2 at 0.5956 0.9795 0.2019; neighbours 1 Si at 1.57 Å, 1 Al at 1.74 Å
O ×2 at 0.3019 0.2183 0.4002; neighbours 1 Si at 1.60 Å, 1 Al at 1.73 Å
O ×2 at 0.1958 0.2406 0.0943; neighbours 1 Si at 1.60 Å, 1 Al at 1.71 Å
O ×2 at 0.1049 0.2595 0.2775; neighbours 1 Si at 1.61 Å, 1 Al at 1.70 Å
O ×2 at 0.3902 0.2308 0.2146; neighbours 1 Si at 1.59 Å, 1 Al at 1.71 Å
O ×2 at 0.7017 0.9417 0.3947; neighbours 1 Si at 1.59 Å, 1 Al at 1.78 Å
O ×2 at 0.7815 0.9994 0.1088; neighbours 1 Si at 1.58 Å, 1 Al at 1.73 Å
O ×2 at 0.1792 0.9125 0.2118; neighbours 2 Si at 1.61 Å
O ×2 at 0.3693 0.8770 0.3133; neighbours 2 Si at 1.65–1.66 Å
O ×2 at 0.7011 0.6416 0.1611; neighbours 2 Si at 1.61 Å
O ×2 at 0.8253 0.6392 0.3348; neighbours 2 Si at 1.61–1.62 Å
O ×2 at 0.0068 0.0995 0.9026; neighbours 2 H at 0.97 Å
O ×2 at 0.4756 0.1947 0.5745; neighbours 3 H at 0.99–1.05 Å
O ×2 at 0.4856 0.3004 0.0014; neighbours 1 O at 1.34 Å
O ×2 at 0.0150 0.3299 0.4949; neighbours 1 O at 1.35 Å
Volume 262.8 Å³ per formula unit, formation energy -1098 kcal/mol